Crystal structure (calculated, machine-learned potential, ±0.03 eV/atom)

### NIO3
Space group P2_12_12_1 (No. 19), 20 atoms in the conventional cell
Cell: a = 4.084 Å, b = 7.007 Å, c = 12.029 Å
I ×4 at 0.7478 0.4917 0.2810
N ×4 at 0.6630 0.4807 0.0314
O ×4 at 0.5323 0.4164 0.9421
O ×4 at 0.5329 0.4089 0.1193
O ×4 at 0.6183 0.4048 0.5329
Volume 86.1 Å³ per formula unit, formation energy -0.115 eV/atom